# Relaxed crystal structures (computed, machine-learned potential, ±3 kJ/mol per atom)

BaFe2S4
Space group I422 (No. 97), 14 atoms in the conventional cell
Cell: a = 7.774 Å, c = 5.584 Å
Ba ×2 at 0.0000 0.0000 0.5000; neighbours 8 S at 3.24 Å
Fe ×4 at 0.5000 0.0000 0.0000; neighbours 4 S at 2.25 Å
S ×8 at 0.3398 0.1602 0.2500; neighbours 2 Fe at 2.25 Å, 2 Ba at 3.24 Å
Volume 168.8 Å³ per formula unit, formation energy -725 kJ/mol

Ba7Fe6S14
Space group C2/c (No. 15), 108 atoms in the conventional cell
Cell: a = 25.374 Å, b = 8.214 Å, c = 14.906 Å, β = 118.78 °
Ba ×8 at 0.8260 0.4586 0.2667; neighbours 8 S at 3.10–3.85 Å
Ba ×4 at 0.0000 0.6721 0.7500; neighbours 8 S at 3.29–3.46 Å
Ba ×8 at 0.8192 0.9664 0.1267; neighbours 8 S at 3.20–3.40 Å
Ba ×8 at 0.0107 0.7891 0.0737; neighbours 9 S at 3.00–4.12 Å
Fe ×8 at 0.3641 0.7656 0.9853; neighbours 4 S at 2.26–2.30 Å
Fe ×8 at 0.3600 0.4472 0.9097; neighbours 4 S at 2.29–2.36 Å
Fe ×8 at 0.8626 0.5785 0.0503; neighbours 4 S at 2.24–2.32 Å
S ×8 at 0.0709 0.5271 0.9991; neighbours 2 Fe at 2.30 Å, 4 Ba at 3.14–3.46 Å
S ×8 at 0.2023 0.7612 0.5710; neighbours 2 Fe at 2.31 Å, 4 Ba at 3.21–3.85 Å
S ×8 at 0.8067 0.3613 0.0518; neighbours 2 Fe at 2.26–2.29 Å, 3 Ba at 3.10–3.40 Å
S ×8 at 0.9138 0.1457 0.3329; neighbours 1 Fe at 2.29 Å, 5 Ba at 3.20–3.41 Å
S ×8 at 0.9242 0.0537 0.0735; neighbours 2 Fe at 2.27–2.36 Å, 4 Ba at 3.09–3.56 Å
S ×8 at 0.6930 0.3215 0.1790; neighbours 2 Fe at 2.28–2.33 Å, 4 Ba at 3.18–4.12 Å
S ×8 at 0.9148 0.3420 0.7142; neighbours 1 Fe at 2.24 Å, 5 Ba at 3.00–4.05 Å
Volume 680.7 Å³ per formula unit, formation energy -4069 kJ/mol

BaFe2S4
Space group I4/m (No. 87), 14 atoms in the conventional cell
Cell: a = 7.636 Å, c = 5.283 Å
Ba ×2 at 0.0000 0.0000 0.0000; neighbours 12 S at 3.29–3.61 Å
Fe ×4 at 0.5000 0.0000 0.2500; neighbours 4 S at 2.22 Å, 2 Fe at 2.64 Å
S ×8 at 0.2985 0.1198 0.5000; neighbours 2 Fe at 2.22 Å, 3 Ba at 3.29–3.61 Å
Volume 154.0 Å³ per formula unit, formation energy -724 kJ/mol

Ba2FeS3
Space group Pnma (No. 62), 24 atoms in the conventional cell
Cell: a = 12.069 Å, b = 4.233 Å, c = 12.371 Å
Ba ×4 at 0.6735 0.2500 0.4788; neighbours 8 S at 3.17–4.02 Å
Ba ×4 at 0.0103 0.2500 0.6736; neighbours 7 S at 3.13–3.22 Å
Fe ×4 at 0.7557 0.2500 0.1978; neighbours 4 S at 2.32–2.42 Å
S ×4 at 0.6345 0.2500 0.0526; neighbours 1 Fe at 2.32 Å, 5 Ba at 3.13–3.27 Å
S ×4 at 0.9406 0.2500 0.1404; neighbours 1 Fe at 2.34 Å, 5 Ba at 3.17–3.22 Å
S ×4 at 0.2739 0.2500 0.7115; neighbours 2 Fe at 2.42 Å, 5 Ba at 3.19–4.02 Å
Volume 158.0 Å³ per formula unit, formation energy -1062 kJ/mol

Ba9Fe4S15
Space group Pnma (No. 62), 112 atoms in the conventional cell
Cell: a = 24.989 Å, b = 9.532 Å, c = 12.541 Å
Ba ×8 at 0.5132 0.4884 0.8186; neighbours 9 S at 3.20–4.01 Å
Ba ×4 at 0.6424 0.2500 0.0603; neighbours 8 S at 3.15–3.39 Å
Ba ×8 at 0.6403 0.4676 0.3758; neighbours 9 S at 3.12–3.99 Å
Ba ×8 at 0.3068 0.0154 0.2989; neighbours 9 S at 3.16–3.68 Å
Ba ×4 at 0.0218 0.7500 0.9591; neighbours 8 S at 3.05–4.00 Å
Ba ×4 at 0.7084 0.7500 0.9749; neighbours 8 S at 2.96–3.37 Å
Fe ×4 at 0.2758 0.2500 0.5748; neighbours 4 S at 2.20–2.35 Å
Fe ×4 at 0.0982 0.2500 0.8650; neighbours 4 S at 2.22–2.27 Å
Fe ×4 at 0.3822 0.2500 0.8168; neighbours 4 S at 2.18–2.26 Å
Fe ×4 at 0.4269 0.2500 0.0196; neighbours 4 S at 2.19–2.27 Å
S ×8 at 0.4393 0.9516 0.4166; neighbours 1 Fe at 2.23 Å, 5 Ba at 3.05–3.68 Å
S ×8 at 0.7318 0.4468 0.9546; neighbours 1 Fe at 2.20 Å, 5 Ba at 2.96–3.63 Å
S ×4 at 0.0613 0.2500 0.2231; neighbours 6 Ba at 3.09–3.39 Å
S ×4 at 0.7032 0.7500 0.2427; neighbours 2 Fe at 2.26–2.35 Å, 5 Ba at 3.36–3.66 Å
S ×4 at 0.0143 0.2500 0.4928; neighbours 1 Fe at 2.19 Å, 5 Ba at 3.27–3.39 Å
S ×4 at 0.3943 0.2500 0.1875; neighbours 1 Fe at 2.26 Å, 6 Ba at 3.28–4.00 Å
S ×8 at 0.1049 0.9355 0.4253; neighbours 2 Fe at 2.25–2.27 Å, 5 Ba at 3.15–4.01 Å
S ×4 at 0.3216 0.7500 0.4495; neighbours 1 Fe at 2.27 Å, 5 Ba at 2.98–3.18 Å
S ×4 at 0.9439 0.2500 0.8056; neighbours 1 Fe at 2.18 Å, 5 Ba at 3.07–3.53 Å
S ×4 at 0.3869 0.7500 0.1905; neighbours 1 Fe at 2.22 Å, 5 Ba at 3.23–3.50 Å
S ×4 at 0.2776 0.7500 0.7406; neighbours 6 Ba at 3.16–3.26 Å
S ×4 at 0.6519 0.7500 0.5292; neighbours 1 Fe at 2.23 Å, 5 Ba at 3.26–3.32 Å
Volume 746.8 Å³ per formula unit, formation energy -4834 kJ/mol

BaSm2FeS5
Space group I4/mcm (No. 140), 36 atoms in the conventional cell
Cell: a = 7.714 Å, c = 13.482 Å
Ba ×4 at 0.0000 0.0000 0.2500; neighbours 10 S at 3.33–3.37 Å
Sm ×8 at 0.6607 0.8393 0.5000; neighbours 8 S at 2.73–3.00 Å
Fe ×4 at 0.0000 0.5000 0.2500; neighbours 4 S at 2.28 Å
S ×16 at 0.8497 0.3497 0.1329; neighbours 1 Fe at 2.28 Å, 3 Sm at 2.73–3.00 Å, 2 Ba at 3.33 Å
S ×4 at 0.5000 0.5000 0.0000; neighbours 4 Sm at 2.90 Å, 2 Ba at 3.37 Å
Volume 200.6 Å³ per formula unit, formation energy -1740 kJ/mol
Same arrangement of atoms: BaZnLa2S5, BaZnNd2O5, BaZnPr2S5, BaCoLa2S5

---

# Relaxed crystal structures (±0.05 eV/atom)

### Ba2FeSe3
Space group Pnma (No. 62), 24 atoms in the conventional cell
Cell: a = 12.502 Å, b = 4.395 Å, c = 12.855 Å
Ba ×4 at 0.3244 0.7500 0.5181; neighbours 8 Se at 3.30–4.19 Å
Ba ×4 at 0.9895 0.7500 0.3245; neighbours 7 Se at 3.24–3.34 Å
Fe ×4 at 0.2446 0.7500 0.8013; neighbours 4 Se at 2.44–2.54 Å
Se ×4 at 0.3684 0.7500 0.9478; neighbours 1 Fe at 2.44 Å, 5 Ba at 3.24–3.38 Å
Se ×4 at 0.0574 0.7500 0.8608; neighbours 1 Fe at 2.46 Å, 5 Ba at 3.29–3.33 Å
Se ×4 at 0.7248 0.7500 0.2927; neighbours 2 Fe at 2.54 Å, 5 Ba at 3.30–4.19 Å
Volume 176.6 Å³ per formula unit, formation energy -1.729 eV/atom

---

### BaFe2Se3
Space group Pnma (No. 62), 24 atoms in the conventional cell
Cell: a = 11.853 Å, b = 5.408 Å, c = 9.170 Å
Ba ×4 at 0.6847 0.2500 0.5251; neighbours 9 Se at 3.34–3.76 Å
Fe ×8 at 0.9935 0.9986 0.3521; neighbours 4 Se at 2.40–2.46 Å
Se ×4 at 0.8538 0.2500 0.2340; neighbours 2 Fe at 2.40 Å, 3 Ba at 3.34 Å
Se ×4 at 0.1281 0.2500 0.4881; neighbours 4 Fe at 2.44–2.46 Å, 2 Ba at 3.50 Å
Se ×4 at 0.9040 0.2500 0.8209; neighbours 2 Fe at 2.41 Å, 4 Ba at 3.45–3.76 Å
Volume 147.0 Å³ per formula unit, formation energy -1.022 eV/atom

---

### Ba9Fe4Se16
Space group C2 (No. 5), 116 atoms in the conventional cell
Cell: a = 13.818 Å, b = 35.398 Å, c = 9.872 Å, β = 134.11 °
Ba ×2 at 0.0000 0.6256 0.0000; neighbours 8 Se at 3.25–3.51 Å
Ba ×2 at 0.5000 0.8741 0.5000; neighbours 8 Se at 3.28–3.45 Å
Ba ×4 at 0.8741 0.7320 0.6666; neighbours 7 Se at 3.13–3.51 Å
Ba ×4 at 0.7161 0.9806 0.5862; neighbours 9 Se at 3.23–3.80 Å
Ba ×4 at 0.5904 0.7654 0.8364; neighbours 8 Se at 3.15–3.97 Å
Ba ×4 at 0.7842 0.5189 0.9145; neighbours 9 Se at 3.23–3.81 Å
Ba ×4 at 0.2628 0.8398 0.6531; neighbours 8 Se at 3.07–3.89 Å
Ba ×4 at 0.6072 0.5889 0.3728; neighbours 9 Se at 3.10–3.80 Å
Ba ×4 at 0.2382 0.6617 0.8315; neighbours 8 Se at 3.06–4.08 Å
Ba ×4 at 0.8924 0.9097 0.1284; neighbours 9 Se at 3.09–3.81 Å
Fe ×4 at 0.8665 0.8296 0.8294; neighbours 4 Se at 2.34–2.41 Å
Fe ×4 at 0.0396 0.5804 0.4043; neighbours 4 Se at 2.36–2.39 Å
Fe ×4 at 0.6325 0.6696 0.6802; neighbours 4 Se at 2.36–2.40 Å
Fe ×4 at 0.4593 0.9196 0.0941; neighbours 4 Se at 2.36–2.39 Å
Se ×4 at 0.9030 0.5453 0.7346; neighbours 1 Fe at 2.36 Å, 5 Ba at 3.27–3.44 Å
Se ×4 at 0.6709 0.7952 0.5905; neighbours 1 Fe at 2.34 Å, 5 Ba at 3.24–3.49 Å
Se ×4 at 0.5973 0.9547 0.7660; neighbours 1 Fe at 2.36 Å, 5 Ba at 3.26–3.45 Å
Se ×4 at 0.8207 0.7059 0.9311; neighbours 1 Fe at 2.36 Å, 5 Ba at 3.30–3.51 Å
Se ×4 at 0.8122 0.8942 0.7226; neighbours 1 Fe at 2.41 Å, 5 Ba at 3.23–3.63 Å
Se ×4 at 0.0859 0.6448 0.3943; neighbours 1 Fe at 2.39 Å, 5 Ba at 3.25–3.69 Å
Se ×4 at 0.6891 0.6053 0.7821; neighbours 1 Fe at 2.39 Å, 5 Ba at 3.23–3.77 Å
Se ×4 at 0.4091 0.8555 0.0984; neighbours 1 Fe at 2.38 Å, 5 Ba at 3.25–3.61 Å
Se ×4 at 0.3192 0.9348 0.7685; neighbours 2 Fe at 2.39 Å, 4 Ba at 3.46–3.81 Å
Se ×4 at 0.5674 0.6827 0.3877; neighbours 2 Fe at 2.39 Å, 4 Ba at 3.39–4.08 Å
Se ×4 at 0.1813 0.5656 0.7303; neighbours 2 Fe at 2.39 Å, 4 Ba at 3.48–3.80 Å
Se ×4 at 0.9456 0.8146 0.1300; neighbours 2 Fe at 2.39 Å, 4 Ba at 3.44–3.97 Å
Se ×2 at 0.5000 0.6228 0.0000; neighbours 4 Ba at 3.06–3.10 Å
Se ×2 at 0.0000 0.8754 0.5000; neighbours 4 Ba at 3.07–3.09 Å
Se ×4 at 0.4645 0.5089 0.1023; neighbours 2 Se at 2.42–2.79 Å, 5 Ba at 3.32–3.80 Å
Se ×4 at 0.2840 0.7500 0.7540; neighbours 5 Ba at 3.13–3.75 Å
Se ×4 at 0.0349 0.9906 0.3968; neighbours 2 Se at 2.42–2.80 Å, 5 Ba at 3.32–3.81 Å
Volume 866.8 Å³ per formula unit, formation energy -1.605 eV/atom

---

### BaGa4
Space group I4/mmm (No. 139), 10 atoms in the conventional cell
Cell: a = 4.533 Å, c = 10.727 Å
Ba ×2 at 0.0000 0.0000 0.0000; neighbours 18 Ga at 3.45–4.08 Å, 4 Ba at 4.53 Å
Ga ×4 at 0.0000 0.0000 0.6198; neighbours 5 Ga at 2.57–2.66 Å, 5 Ba at 3.45–4.08 Å
Ga ×4 at 0.0000 0.5000 0.7500; neighbours 4 Ga at 2.66 Å, 4 Ba at 3.51 Å
Volume 110.2 Å³ per formula unit, formation energy -0.523 eV/atom

---

### Ba10Ga
Space group P1 (No. 1), 44 atoms in the conventional cell
Cell: a = 15.331 Å, b = 15.337 Å, c = 15.356 Å, α = 90.08 °, β = 119.94 °, γ = 119.90 °
Ba ×1 at 0.7647 0.3811 0.8602; neighbours 2 Ga at 3.55–4.09 Å, 10 Ba at 3.82–4.33 Å
Ba ×1 at 0.0207 0.6545 0.3896; neighbours 2 Ga at 3.56–4.11 Å, 10 Ba at 3.82–4.35 Å
Ba ×1 at 0.9714 0.3691 0.6313; neighbours 2 Ga at 3.50–4.20 Å, 10 Ba at 3.85–4.39 Å
Ba ×1 at 0.2630 0.6068 0.6309; neighbours 2 Ga at 3.53–4.11 Å, 10 Ba at 3.82–4.33 Å
Ba ×1 at 0.0033 0.6342 0.6292; neighbours 2 Ga at 3.78–3.91 Å, 10 Ba at 3.82–4.37 Å
Ba ×1 at 0.0020 0.3703 0.3717; neighbours 2 Ga at 3.82–3.87 Å, 10 Ba at 3.82–4.36 Å
Ba ×1 at 0.5054 0.1244 0.6209; neighbours 2 Ga at 3.77–3.91 Å, 10 Ba at 3.82–4.38 Å
Ba ×1 at 0.5234 0.1425 0.9072; neighbours 2 Ga at 3.55–4.18 Å, 10 Ba at 3.84–4.40 Å
Ba ×1 at 0.4745 0.3818 0.6192; neighbours 2 Ga at 3.52–4.13 Å, 10 Ba at 3.83–4.34 Å
Ba ×1 at 0.5000 0.3800 0.8801; neighbours 10 Ba at 3.83–4.34 Å, 2 Ga at 3.84 Å
Ba ×1 at 0.7357 0.3667 0.3416; neighbours 2 Ga at 3.53–4.20 Å, 10 Ba at 3.84–4.42 Å
Ba ×1 at 0.2374 0.0900 0.6184; neighbours 1 Ga at 3.51 Å, 10 Ba at 3.85–4.41 Å
Ba ×1 at 0.1458 0.2189 0.7806; neighbours 1 Ga at 3.63 Å, 10 Ba at 3.91–4.92 Å
Ba ×1 at 0.1028 0.5502 0.9202; neighbours 10 Ba at 4.03–4.65 Å
Ba ×1 at 0.8956 0.8180 0.4462; neighbours 10 Ba at 4.02–4.64 Å
Ba ×1 at 0.6353 0.5364 0.1766; neighbours 1 Ga at 3.96 Å, 10 Ba at 3.96–4.82 Å
Ba ×1 at 0.6403 0.0959 0.4623; neighbours 10 Ba at 3.96–4.82 Å, 1 Ga at 4.04 Å
Ba ×1 at 0.6298 0.0788 0.1826; neighbours 10 Ba at 4.03–4.66 Å
Ba ×1 at 0.3541 0.8229 0.8860; neighbours 1 Ga at 3.65 Å, 10 Ba at 3.93–4.91 Å
Ba ×1 at 0.6035 0.6712 0.8000; neighbours 10 Ba at 4.04–4.64 Å
Ba ×1 at 0.1425 0.2137 0.3506; neighbours 10 Ba at 3.94–4.84 Å, 1 Ga at 3.96 Å
Ba ×1 at 0.1334 0.9276 0.7878; neighbours 10 Ba at 3.96–4.81 Å, 1 Ga at 4.04 Å
Ba ×1 at 0.3959 0.1970 0.0675; neighbours 10 Ba at 4.02–4.66 Å
Ba ×1 at 0.5648 0.9286 0.7832; neighbours 1 Ga at 3.63 Å, 10 Ba at 3.93–4.91 Å
Ba ×1 at 0.8604 0.6449 0.7882; neighbours 1 Ga at 3.85 Å, 10 Ba at 3.93–4.86 Å
Ba ×1 at 0.4376 0.2184 0.3644; neighbours 1 Ga at 3.64 Å, 10 Ba at 3.92–4.91 Å
Ba ×1 at 0.8591 0.2099 0.0735; neighbours 1 Ga at 3.92 Å, 10 Ba at 3.95–4.83 Å
Ba ×1 at 0.3572 0.8227 0.4621; neighbours 1 Ga at 3.84 Å, 10 Ba at 3.94–4.85 Å
Ba ×1 at 0.0658 0.5334 0.1787; neighbours 1 Ga at 3.65 Å, 10 Ba at 3.94–4.90 Å
Ba ×1 at 0.6456 0.5313 0.4673; neighbours 1 Ga at 3.63 Å, 10 Ba at 3.92–4.91 Å
Ba ×1 at 0.3718 0.5539 0.4502; neighbours 10 Ba at 4.03–4.63 Å
Ba ×1 at 0.9384 0.1151 0.4692; neighbours 1 Ga at 3.63 Å, 10 Ba at 3.91–4.92 Å
Ba ×1 at 0.3619 0.5406 0.8975; neighbours 1 Ga at 3.92 Å, 10 Ba at 3.93–4.85 Å
Ba ×1 at 0.8546 0.6371 0.0716; neighbours 1 Ga at 3.65 Å, 10 Ba at 3.94–4.90 Å
Ba ×1 at 0.1302 0.9327 0.3298; neighbours 10 Ba at 4.03–4.66 Å
Ba ×1 at 0.8720 0.1995 0.8039; neighbours 10 Ba at 4.03–4.64 Å
Ba ×1 at 0.7534 0.8784 0.6250; neighbours 12 Ba at 4.60–4.91 Å
Ba ×1 at 0.2539 0.3751 0.1289; neighbours 12 Ba at 4.59–4.92 Å
Ba ×1 at 0.7460 0.8751 0.1209; neighbours 12 Ba at 4.59–4.92 Å
Ba ×1 at 0.2456 0.8706 0.1251; neighbours 12 Ba at 4.60–4.91 Å
Ga ×1 at 0.7603 0.3851 0.1246; neighbours 10 Ba at 3.53–4.11 Å
Ga ×1 at 0.2593 0.8728 0.6327; neighbours 10 Ba at 3.51–4.18 Å
Ga ×1 at 0.7403 0.3766 0.6175; neighbours 10 Ba at 3.50–4.20 Å
Ga ×1 at 0.2412 0.3665 0.6253; neighbours 9 Ba at 3.52–4.20 Å
Volume 639.4 Å³ per formula unit, formation energy 0.057 eV/atom

---

### Ba8Ga7
Space group P2_13 (No. 198), 60 atoms in the conventional cell
Cell: a = 12.903 Å
Ba ×4 at 0.8125 0.8125 0.8125; neighbours 6 Ga at 3.50 Å, 9 Ba at 4.08–4.38 Å
Ba ×4 at 0.1881 0.1881 0.1881; neighbours 6 Ga at 3.56 Å, 9 Ba at 4.23–4.42 Å
Ba ×12 at 0.7987 0.5576 0.9989; neighbours 5 Ga at 3.38–3.64 Å, 9 Ba at 4.08–4.38 Å
Ba ×12 at 0.5180 0.7015 0.9386; neighbours 6 Ga at 3.38–3.67 Å, 9 Ba at 4.14–4.45 Å
Ga ×4 at 0.4330 0.4330 0.4330; neighbours 3 Ga at 2.75 Å, 6 Ba at 3.47–3.57 Å
Ga ×12 at 0.7616 0.1935 0.5738; neighbours 3 Ga at 2.69–2.75 Å, 6 Ba at 3.44–3.61 Å
Ga ×12 at 0.7449 0.6876 0.5800; neighbours 2 Ga at 2.65 Å, 7 Ba at 3.38–3.67 Å
Volume 537.1 Å³ per formula unit, formation energy -0.420 eV/atom